# Crystal structures (computed, ±0.05 eV/atom)

Sm5Ge4
Space group Pnma (No. 62), 36 atoms in the conventional cell
Cell: a = 7.706 Å, b = 14.885 Å, c = 7.815 Å
Sm ×8 at 0.3738 0.1164 0.1615; neighbours 6 Ge at 2.89–3.11 Å, 11 Sm at 3.46–4.71 Å
Sm ×8 at 0.0178 0.4017 0.8191; neighbours 7 Ge at 2.99–3.56 Å, 11 Sm at 3.52–4.52 Å
Sm ×4 at 0.2962 0.7500 0.9984; neighbours 6 Ge at 3.00–3.20 Å, 8 Sm at 3.46–3.67 Å
Ge ×8 at 0.7860 0.5440 0.5338; neighbours 8 Sm at 2.89–3.56 Å
Ge ×4 at 0.9218 0.7500 0.8915; neighbours 1 Ge at 2.63 Å, 8 Sm at 3.00–3.23 Å
Ge ×4 at 0.1834 0.7500 0.3679; neighbours 1 Ge at 2.63 Å, 8 Sm at 3.02–3.25 Å
Volume 224.1 Å³ per formula unit, formation energy −0.944 eV/atom

---

Ba2Ti3O8
Space group Cm (No. 8), 26 atoms in the conventional cell
Cell: a = 5.582 Å, b = 5.555 Å, c = 12.321 Å, β = 90.28 °
Ba ×2 at 0.0023 0.5000 0.1683; neighbours 12 O at 2.72–2.88 Å
Ba ×2 at 0.9938 0.5000 0.8318; neighbours 12 O at 2.72–2.89 Å
Ti ×2 at 0.5239 0.5000 0.3168; neighbours 5 O at 1.82–2.14 Å
Ti ×2 at 0.4799 0.5000 0.9999; neighbours 6 O at 1.84–2.10 Å
Ti ×2 at 0.4764 0.5000 0.6833; neighbours 5 O at 1.81–2.15 Å
O ×4 at 0.2348 0.7521 0.3266; neighbours 2 Ti at 1.82–2.14 Å, 2 Ba at 2.72–2.82 Å
O ×4 at 0.7605 0.7529 0.9999; neighbours 2 Ti at 1.84–2.10 Å, 4 Ba at 2.83–2.89 Å
O ×2 at 0.5021 0.5000 0.1627; neighbours 2 Ti at 1.90–2.01 Å, 4 Ba at 2.78 Å
O ×4 at 0.7659 0.2469 0.6734; neighbours 2 Ti at 1.81–2.15 Å, 2 Ba at 2.72–2.83 Å
O ×2 at 0.5035 0.5000 0.8373; neighbours 2 Ti at 1.90–2.01 Å, 4 Ba at 2.74–2.85 Å
Volume 191.0 Å³ per formula unit, formation energy −3.196 eV/atom

# Crystal structures (±5 kJ/mol per atom)

### Na4WO5
Space group P1 (No. 1), 20 atoms in the conventional cell
Cell: a = 4.985 Å, b = 6.380 Å, c = 9.994 Å, α = 74.22 °, β = 79.19 °, γ = 75.28 °
Na ×1; neighbours 6 O at 2.26–2.83 Å
Na ×1; neighbours 5 O at 2.27–2.83 Å
Na ×1; neighbours 6 O at 2.40–2.61 Å
Na ×1; neighbours 5 O at 2.24–2.55 Å
Na ×1; neighbours 4 O at 2.27–2.72 Å
Na ×1; neighbours 5 O at 2.16–2.66 Å
Na ×1; neighbours 5 O at 2.27–2.90 Å
Na ×1; neighbours 5 O at 2.19–2.49 Å
W ×1; neighbours 4 O at 1.82–2.08 Å
W ×1; neighbours 4 O at 1.80–2.09 Å
O ×1; neighbours 1 O at 1.52 Å, 1 W at 2.06 Å, 3 Na at 2.40–2.83 Å
O ×1; neighbours 1 O at 1.51 Å, 1 W at 2.09 Å, 4 Na at 2.35–2.90 Å
O ×1; neighbours 1 O at 1.52 Å, 5 Na at 2.16–2.61 Å
O ×1; neighbours 1 O at 1.52 Å, 5 Na at 2.26–2.53 Å
O ×1; neighbours 1 W at 1.82 Å, 4 Na at 2.31–2.72 Å
O ×1; neighbours 1 W at 1.82 Å, 3 Na at 2.27–2.47 Å
O ×1; neighbours 1 O at 1.52 Å, 1 W at 2.08 Å, 3 Na at 2.26–2.48 Å
O ×1; neighbours 1 O at 1.51 Å, 1 W at 2.08 Å, 4 Na at 2.36–2.78 Å
O ×1; neighbours 1 W at 1.80 Å, 5 Na at 2.30–2.83 Å
O ×1; neighbours 1 W at 1.83 Å, 5 Na at 2.35–2.55 Å
Volume 146.7 Å³ per formula unit, formation energy -1263 kJ/mol

---

### Mg6CdSn
Space group Amm2 (No. 38), 16 atoms in the conventional cell
Cell: a = 5.060 Å, b = 6.558 Å, c = 10.694 Å
Mg ×4; neighbours 2 Cd at 3.11–3.16 Å, 8 Mg at 3.13–3.29 Å, 2 Sn at 3.13 Å
Mg ×4; neighbours 8 Mg at 3.11–3.35 Å, 2 Cd at 3.12 Å, 2 Sn at 3.15 Å
Mg ×2; neighbours 10 Mg at 3.11–3.28 Å, 2 Sn at 3.12 Å
Mg ×2; neighbours 2 Cd at 3.11 Å, 10 Mg at 3.11–3.28 Å
Cd ×2; neighbours 10 Mg at 3.11–3.16 Å, 2 Sn at 3.28 Å
Sn ×2; neighbours 10 Mg at 3.12–3.15 Å, 2 Cd at 3.28 Å
Volume 177.4 Å³ per formula unit, formation energy -45 kJ/mol

---

### CoHoO3
Space group Pmm2 (No. 25), 10 atoms in the conventional cell
Cell: a = 3.227 Å, b = 12.693 Å, c = 3.227 Å
Ho ×1; neighbours 6 O at 2.23–2.28 Å
Ho ×1; neighbours 6 O at 2.23–2.28 Å
Co ×2; neighbours 4 O at 1.87 Å
O ×1; neighbours 4 Ho at 2.28 Å
O ×1; neighbours 4 Ho at 2.28 Å
O ×2; neighbours 2 Co at 1.87 Å, 1 Ho at 2.23 Å
O ×2; neighbours 2 Co at 1.87 Å, 1 Ho at 2.23 Å
Volume 66.1 Å³ per formula unit, formation energy -1152 kJ/mol

---

### LaP2
Space group Cc (No. 9), 48 atoms in the conventional cell
Cell: a = 12.457 Å, b = 13.891 Å, c = 8.781 Å, β = 134.64 °
La ×4; neighbours 10 P at 2.96–3.61 Å, 8 La at 3.91–4.80 Å
La ×4; neighbours 9 P at 2.93–3.19 Å, 8 La at 3.96–4.72 Å
La ×4; neighbours 9 P at 2.97–3.14 Å, 9 La at 3.82–5.04 Å
La ×4; neighbours 10 P at 2.97–3.50 Å, 9 La at 3.82–5.04 Å
P ×4; neighbours 1 P at 2.19 Å, 5 La at 2.97–3.14 Å
P ×4; neighbours 2 P at 2.19–2.31 Å, 4 La at 2.97–3.20 Å
P ×4; neighbours 2 P at 2.23–2.31 Å, 4 La at 2.98–3.14 Å
P ×4; neighbours 2 P at 2.22 Å, 5 La at 3.05–3.50 Å
P ×4; neighbours 1 P at 2.22 Å, 5 La at 2.96–3.10 Å
P ×4; neighbours 2 P at 2.22–2.23 Å, 5 La at 2.93–3.61 Å
P ×4; neighbours 1 P at 2.23 Å, 5 La at 2.98–3.08 Å
P ×4; neighbours 1 P at 2.22 Å, 5 La at 2.99–3.11 Å
Volume 67.6 Å³ per formula unit, formation energy -352 kJ/mol